## Crystal structure (calculated, machine-learned potential, ±0.7 kcal/mol per atom)

### Sn2P2SO12
Space group P1 (No. 1), 34 atoms in the conventional cell
Cell: a = 8.302 Å, b = 8.339 Å, c = 8.924 Å, α = 90.40 °, β = 117.53 °, γ = 119.85 °
Sn ×1 at 0.7126 0.3534 0.0711; neighbours 6 O at 1.98–2.08 Å
Sn ×1 at 0.7006 0.8489 0.5516; neighbours 6 O at 1.98–2.09 Å
Sn ×1 at 0.2911 0.6373 0.9286; neighbours 6 O at 1.96–2.12 Å
Sn ×1 at 0.2919 0.1535 0.4482; neighbours 6 O at 1.97–2.12 Å
P ×1 at 0.2116 0.2492 0.7510; neighbours 4 O at 1.52 Å
P ×1 at 0.4972 0.9600 0.7472; neighbours 4 O at 1.52 Å
P ×1 at 0.2133 0.4654 0.2555; neighbours 4 O at 1.52 Å
P ×1 at 0.7883 0.7472 0.2506; neighbours 4 O at 1.52 Å
S ×1 at 0.7910 0.5367 0.7465; neighbours 4 O at 1.46 Å
S ×1 at 0.4983 0.0392 0.2493; neighbours 4 O at 1.46 Å
O ×1 at 0.4100 0.2954 0.9290; neighbours 1 P at 1.53 Å, 1 Sn at 2.00 Å
O ×1 at 0.8086 0.5065 0.9127; neighbours 1 S at 1.46 Å, 1 Sn at 2.08 Å
O ×1 at 0.6235 0.1119 0.9244; neighbours 1 P at 1.52 Å, 1 Sn at 1.98 Å
O ×1 at 0.3754 0.6574 0.4070; neighbours 1 P at 1.53 Å, 1 Sn at 1.99 Å
O ×1 at 0.6704 0.0207 0.3853; neighbours 1 S at 1.47 Å, 1 Sn at 2.09 Å
O ×1 at 0.7313 0.7114 0.3926; neighbours 1 P at 1.53 Å, 1 Sn at 2.00 Å
O ×1 at 0.5926 0.7057 0.0736; neighbours 1 P at 1.52 Å, 1 Sn at 1.96 Å
O ×1 at 0.1948 0.5032 0.0833; neighbours 1 P at 1.52 Å, 1 Sn at 1.99 Å
O ×1 at 0.3748 0.8959 0.0771; neighbours 1 S at 1.46 Å, 1 Sn at 2.12 Å
O ×1 at 0.6388 0.3520 0.6020; neighbours 1 S at 1.47 Å, 1 Sn at 2.12 Å
O ×1 at 0.3291 0.9855 0.5997; neighbours 1 P at 1.53 Å, 1 Sn at 1.99 Å
O ×1 at 0.2762 0.2963 0.6137; neighbours 1 P at 1.53 Å, 1 Sn at 1.98 Å
O ×1 at 0.8551 0.6130 0.2279; neighbours 1 P at 1.52 Å, 1 Sn at 1.98 Å
O ×1 at 0.9894 0.3728 0.2331; neighbours 1 P at 1.52 Å, 1 Sn at 1.99 Å
O ×1 at 0.6086 0.2361 0.2377; neighbours 1 S at 1.46 Å, 1 Sn at 2.07 Å
O ×1 at 0.7173 0.6669 0.7061; neighbours 1 S at 1.46 Å, 1 Sn at 2.07 Å
O ×1 at 0.6678 0.9838 0.7081; neighbours 1 P at 1.53 Å, 1 Sn at 1.98 Å
O ×1 at 0.0261 0.0355 0.6929; neighbours 1 P at 1.53 Å, 1 Sn at 1.99 Å
O ×1 at 0.1337 0.3751 0.7695; neighbours 1 P at 1.52 Å, 1 Sn at 1.98 Å
O ×1 at 0.0074 0.6296 0.7696; neighbours 1 S at 1.46 Å, 1 Sn at 2.08 Å
O ×1 at 0.3717 0.7586 0.7625; neighbours 1 P at 1.52 Å, 1 Sn at 1.98 Å
O ×1 at 0.2877 0.3268 0.2967; neighbours 1 P at 1.54 Å, 1 Sn at 1.99 Å
O ×1 at 0.3415 0.0111 0.2973; neighbours 1 S at 1.46 Å, 1 Sn at 2.09 Å
O ×1 at 0.9723 0.9582 0.2989; neighbours 1 P at 1.52 Å, 1 Sn at 1.97 Å
Volume 226.0 Å³ per formula unit, formation energy -817 kcal/mol

* * *

## Crystal structure (±0.05 eV per atom)

### Mg6GaSi
Space group Amm2 (No. 38), 16 atoms in the conventional cell
Cell: a = 5.067 Å, b = 6.040 Å, c = 10.543 Å
Mg ×4 at 0.0000 0.7447 0.0947; neighbours 8 Mg at 2.96–3.23 Å, 2 Ga at 2.99 Å, 2 Si at 2.99–3.09 Å
Mg ×2 at 0.0000 0.0000 0.3397; neighbours 10 Mg at 3.01–3.15 Å, 2 Si at 3.02 Å
Mg ×4 at 0.5000 0.2590 0.4044; neighbours 8 Mg at 2.91–3.23 Å, 2 Si at 2.97 Å, 2 Ga at 3.01–3.07 Å
Mg ×2 at 0.5000 0.0000 0.1621; neighbours 10 Mg at 3.00–3.15 Å, 2 Ga at 3.02 Å
Ga ×2 at 0.5000 0.5000 0.1482; neighbours 10 Mg at 2.99–3.07 Å
Si ×2 at 0.0000 0.5000 0.3519; neighbours 10 Mg at 2.97–3.09 Å
Volume 161.3 Å³ per formula unit, formation energy 0.21 eV per formula unit